## Relaxed crystal structures (computed, ±3 kJ/mol per atom)

Mg3Fe2Si3O12
Space group Ia-3d (No. 230), 160 atoms in the conventional cell
Cell: a = 11.612 Å
Mg ×24 at 0.7500 0.3750 0.0000; neighbours 8 O at 2.23–2.33 Å
Fe ×16 at 0.0000 0.5000 0.0000; neighbours 6 O at 1.98 Å
Si ×24 at 0.7500 0.3750 0.5000; neighbours 4 O at 1.63 Å
O ×96 at 0.8051 0.2841 0.5922; neighbours 1 Si at 1.63 Å, 1 Fe at 1.98 Å, 2 Mg at 2.23–2.33 Å
Volume 195.7 Å³ per formula unit, formation energy -5369 kJ/mol

Mg7FeSi4O16
Space group P-1 (No. 2), 28 atoms in the conventional cell
Cell: a = 4.751 Å, b = 5.956 Å, c = 10.173 Å, α = 89.86 °, β = 89.89 °, γ = 89.74 °
Mg ×1 at 0.0000 0.0000 0.0000; neighbours 6 O at 2.06–2.12 Å
Mg ×2 at 0.9905 0.2502 0.7242; neighbours 6 O at 2.04–2.21 Å
Mg ×1 at 0.0000 0.5000 0.0000; neighbours 6 O at 2.06–2.12 Å
Mg ×1 at 0.5000 0.0000 0.5000; neighbours 6 O at 2.07–2.12 Å
Mg ×2 at 0.5073 0.2493 0.2217; neighbours 6 O at 2.04–2.21 Å
Fe ×1 at 0.5000 0.5000 0.5000; neighbours 6 O at 2.10–2.18 Å
Si ×2 at 0.9280 0.7532 0.5962; neighbours 4 O at 1.62–1.65 Å
Si ×2 at 0.4263 0.2500 0.9062; neighbours 4 O at 1.61–1.65 Å
O ×2 at 0.7657 0.2499 0.9089; neighbours 1 Si at 1.61 Å, 3 Mg at 2.07–2.16 Å
O ×2 at 0.2120 0.2468 0.5522; neighbours 1 Si at 1.65 Å, 2 Mg at 2.04–2.07 Å, 1 Fe at 2.11 Å
O ×2 at 0.2767 0.0337 0.8371; neighbours 1 Si at 1.64 Å, 3 Mg at 2.06–2.19 Å
O ×2 at 0.7226 0.5317 0.1625; neighbours 1 Si at 1.63 Å, 3 Mg at 2.06–2.21 Å
O ×2 at 0.7319 0.2467 0.4052; neighbours 1 Si at 1.62 Å, 2 Mg at 2.08–2.15 Å, 1 Fe at 2.10 Å
O ×2 at 0.2774 0.2491 0.0531; neighbours 1 Si at 1.65 Å, 3 Mg at 2.04–2.06 Å
O ×2 at 0.2254 0.0298 0.3365; neighbours 1 Si at 1.63 Å, 3 Mg at 2.06–2.21 Å
O ×2 at 0.7836 0.5365 0.6673; neighbours 1 Si at 1.63 Å, 2 Mg at 2.05–2.19 Å, 1 Fe at 2.18 Å
Volume 287.9 Å³ per formula unit, formation energy -8398 kJ/mol

MgFe4Sn7Si2O16
Space group Cm (No. 8), 60 atoms in the conventional cell
Cell: a = 11.944 Å, b = 6.836 Å, c = 9.816 Å, β = 91.18 °
Mg ×2 at 0.7569 0.0000 0.0427; neighbours 3 O at 1.95–2.00 Å
Fe ×4 at 0.7543 0.7453 0.4992; neighbours 6 O at 2.09–2.40 Å
Fe ×2 at 0.9891 0.0000 0.0024; neighbours 4 Sn at 2.60–2.62 Å
Fe ×2 at 0.5013 0.0000 0.5103; neighbours 6 O at 2.09–2.37 Å
Si ×2 at 0.6568 0.0000 0.2658; neighbours 4 O at 1.60–1.62 Å
Si ×2 at 0.8370 0.5000 0.7481; neighbours 4 O at 1.62–1.66 Å
Sn ×4 at 0.5833 0.2564 0.8234; neighbours 4 O at 2.11–2.31 Å
Sn ×2 at 0.5039 0.5000 0.4955; neighbours 6 O at 2.10–2.13 Å
Sn ×2 at 0.8466 0.0000 0.7968; neighbours 4 O at 2.00–2.25 Å, 1 Fe at 2.61 Å
Sn ×4 at 0.9225 0.7462 0.1799; neighbours 4 O at 2.05–2.50 Å, 1 Fe at 2.60 Å
Sn ×2 at 0.6581 0.5000 0.1762; neighbours 4 O at 2.02–2.28 Å, 1 Fe at 2.62 Å
O ×4 at 0.7175 0.8168 0.1932; neighbours 1 Si at 1.62 Å, 1 Mg at 2.00 Å, 2 Sn at 2.28–2.50 Å
O ×2 at 0.5288 0.0000 0.2140; neighbours 1 Si at 1.60 Å, 2 Sn at 2.13 Å
O ×2 at 0.6749 0.0000 0.8682; neighbours 1 Mg at 1.95 Å, 3 Sn at 2.11–2.18 Å
O ×4 at 0.7726 0.6971 0.7927; neighbours 1 Si at 1.62 Å, 2 Sn at 2.25–2.31 Å
O ×2 at 0.6554 0.5000 0.3913; neighbours 2 Sn at 2.10 Å, 2 Fe at 2.30 Å
O ×4 at 0.5765 0.2696 0.6085; neighbours 2 Sn at 2.10 Å, 2 Fe at 2.26–2.40 Å
O ×2 at 0.9678 0.5000 0.7958; neighbours 1 Si at 1.62 Å, 2 Sn at 2.24 Å
O ×2 at 0.8366 0.5000 0.5787; neighbours 1 Si at 1.66 Å, 3 Fe at 2.09 Å
O ×4 at 0.9237 0.2294 0.3905; neighbours 2 Sn at 2.07–2.10 Å, 2 Fe at 2.31–2.37 Å
O ×2 at 0.8262 0.5000 0.1605; neighbours 3 Sn at 2.02–2.05 Å
O ×2 at 0.6669 0.0000 0.4288; neighbours 1 Si at 1.60 Å, 3 Fe at 2.14 Å
O ×2 at 0.8464 0.0000 0.5934; neighbours 2 Sn at 2.00–2.13 Å, 2 Fe at 2.25 Å
Volume 400.6 Å³ per formula unit, formation energy -5195 kJ/mol

MgZn2Fe2Si2O10
Space group P1 (No. 1), 17 atoms in the conventional cell
Cell: a = 5.632 Å, b = 5.674 Å, c = 7.074 Å, α = 71.67 °, β = 72.65 °, γ = 87.69 °
Mg ×1 at 0.3381 0.6909 0.3501; neighbours 6 O at 1.95–2.27 Å
Zn ×1 at 0.1875 0.3018 0.1930; neighbours 4 O at 1.91–2.04 Å
Zn ×1 at 0.7621 0.6481 0.7315; neighbours 4 O at 1.91–2.09 Å
Fe ×1 at 0.5441 0.0651 0.4677; neighbours 5 O at 1.86–2.16 Å
Fe ×1 at 0.5825 0.0516 0.9499; neighbours 5 O at 1.85–2.03 Å
Si ×1 at 0.8339 0.6088 0.2568; neighbours 4 O at 1.61–1.66 Å
Si ×1 at 0.1573 0.3758 0.7351; neighbours 4 O at 1.62–1.65 Å
O ×1 at 0.6774 0.7102 0.0903; neighbours 1 Si at 1.63 Å, 1 Fe at 2.01 Å, 1 Mg at 2.20 Å
O ×1 at 0.6832 0.7088 0.4505; neighbours 1 Si at 1.64 Å, 1 Zn at 2.09 Å, 1 Fe at 2.16 Å, 1 Mg at 2.27 Å
O ×1 at 0.3168 0.2964 0.8990; neighbours 1 Si at 1.62 Å, 1 Zn at 2.00 Å, 1 Fe at 2.03 Å
O ×1 at 0.2950 0.3042 0.5229; neighbours 1 Si at 1.64 Å, 1 Fe at 1.95 Å, 1 Mg at 2.13 Å
O ×1 at 0.1341 0.6749 0.6395; neighbours 1 Si at 1.63 Å, 1 Zn at 2.00 Å, 1 Mg at 2.00 Å
O ×1 at 0.8603 0.2853 0.8439; neighbours 1 Si at 1.65 Å, 1 Fe at 1.90 Å, 1 Zn at 2.08 Å
O ×1 at 0.8224 0.3010 0.3242; neighbours 1 Si at 1.66 Å, 1 Fe at 1.91 Å, 1 Zn at 1.99 Å
O ×1 at 0.1318 0.6636 0.1788; neighbours 1 Si at 1.61 Å, 1 Mg at 1.95 Å, 1 Zn at 2.04 Å
O ×1 at 0.5739 0.9355 0.7354; neighbours 2 Fe at 1.85 Å, 1 Zn at 1.91 Å
O ×1 at 0.4220 0.0543 0.2410; neighbours 1 Zn at 1.91 Å, 2 Fe at 1.94–1.99 Å, 1 Mg at 1.98 Å
Volume 204.4 Å³ per formula unit, formation energy -3814 kJ/mol

Mg6FeSnO8
Space group Pmm2 (No. 25), 16 atoms in the conventional cell
Cell: a = 4.163 Å, b = 8.369 Å, c = 4.855 Å
Mg ×1 at 0.5000 0.0000 0.0218; neighbours 5 O at 2.08–2.13 Å
Mg ×1 at 0.0000 0.0000 0.5294; neighbours 5 O at 1.98–2.11 Å
Mg ×2 at 0.5000 0.7601 0.5198; neighbours 5 O at 2.03–2.21 Å
Mg ×2 at 0.0000 0.7524 0.0307; neighbours 5 O at 2.06–2.15 Å
Fe ×1 at 0.5000 0.5000 0.0082; neighbours 5 O at 2.11–2.15 Å
Sn ×1 at 0.0000 0.5000 0.5413; neighbours 6 O at 2.06–2.80 Å
O ×2 at 0.5000 0.7549 0.9539; neighbours 4 Mg at 2.08–2.11 Å, 1 Fe at 2.15 Å
O ×2 at 0.0000 0.7673 0.4533; neighbours 4 Mg at 1.98–2.11 Å, 1 Sn at 2.28 Å
O ×1 at 0.5000 0.5000 0.4420; neighbours 1 Fe at 2.11 Å, 2 Sn at 2.14 Å, 2 Mg at 2.21 Å
O ×1 at 0.5000 0.0000 0.4610; neighbours 5 Mg at 2.03–2.13 Å
O ×1 at 0.0000 0.5000 0.1175; neighbours 2 Sn at 2.06–2.80 Å, 2 Fe at 2.15 Å, 2 Mg at 2.15 Å
O ×1 at 0.0000 0.0000 0.9600; neighbours 5 Mg at 2.09 Å
Volume 169.2 Å³ per formula unit, formation energy -3822 kJ/mol

Mg14FeSnO16
Space group P1 (No. 1), 32 atoms in the conventional cell
Cell: a = 4.339 Å, b = 8.467 Å, c = 8.520 Å, α = 90.00 °, β = 89.79 °, γ = 89.82 °
Mg ×1 at 0.0053 1.0000 0.5000; neighbours 6 O at 2.04–2.17 Å
Mg ×1 at 0.0021 0.4999 0.5011; neighbours 6 O at 1.97–2.19 Å
Mg ×1 at 0.4928 0.2431 0.9993; neighbours 6 O at 2.05–2.22 Å
Mg ×1 at 0.4978 0.7577 0.9995; neighbours 6 O at 2.06–2.26 Å
Mg ×1 at 0.5046 0.2483 0.5002; neighbours 6 O at 2.11–2.17 Å
Mg ×1 at 0.5058 0.7511 0.5002; neighbours 6 O at 2.10–2.17 Å
Mg ×1 at 0.5046 0.0001 0.7495; neighbours 6 O at 2.11–2.17 Å
Mg ×1 at 0.4930 0.4993 0.7428; neighbours 6 O at 2.06–2.23 Å
Mg ×1 at 0.5063 0.0002 0.2500; neighbours 6 O at 2.12–2.17 Å
Mg ×1 at 0.4969 0.4994 0.2582; neighbours 6 O at 2.07–2.28 Å
Mg ×1 at 0.0025 0.2453 0.7436; neighbours 6 O at 2.07–2.18 Å
Mg ×1 at 0.0043 0.7551 0.7440; neighbours 6 O at 2.08–2.18 Å
Mg ×1 at 0.0045 0.2457 0.2568; neighbours 6 O at 2.07–2.19 Å
Mg ×1 at 0.0061 0.7547 0.2564; neighbours 6 O at 2.08–2.19 Å
Fe ×1 at 0.0035 0.0016 0.9999; neighbours 6 O at 1.96–2.22 Å
Sn ×1 at 0.9556 0.5021 0.0018; neighbours 6 O at 1.97–2.38 Å
O ×1 at 0.0042 0.0002 0.7397; neighbours 5 Mg at 2.04–2.17 Å, 1 Fe at 2.22 Å
O ×1 at 0.0060 0.4995 0.7328; neighbours 5 Mg at 1.97–2.23 Å, 1 Sn at 2.30 Å
O ×1 at 0.0061 0.0002 0.2601; neighbours 5 Mg at 2.04–2.17 Å, 1 Fe at 2.22 Å
O ×1 at 0.0157 0.4993 0.2704; neighbours 5 Mg at 1.97–2.25 Å, 1 Sn at 2.30 Å
O ×1 at 0.5041 0.2495 0.7499; neighbours 6 Mg at 2.11–2.18 Å
O ×1 at 0.5061 0.7497 0.7509; neighbours 6 Mg at 2.12–2.18 Å
O ×1 at 0.5060 0.2504 0.2494; neighbours 6 Mg at 2.11–2.18 Å
O ×1 at 0.5078 0.7489 0.2486; neighbours 6 Mg at 2.12–2.18 Å
O ×1 at 0.5062 0.0008 1.0000; neighbours 4 Mg at 2.05–2.13 Å, 2 Fe at 2.16–2.18 Å
O ×1 at 0.4085 0.4944 0.9951; neighbours 2 Sn at 1.97–2.38 Å, 4 Mg at 2.16–2.28 Å
O ×1 at 0.5051 0.9995 0.4996; neighbours 6 Mg at 2.10–2.17 Å
O ×1 at 0.5067 0.5000 0.5007; neighbours 6 Mg at 2.06–2.19 Å
O ×1 at 0.0047 0.2344 0.9995; neighbours 1 Fe at 1.97 Å, 4 Mg at 2.12–2.22 Å, 1 Sn at 2.28 Å
O ×1 at 0.0171 0.7700 0.9993; neighbours 1 Fe at 1.96 Å, 4 Mg at 2.09–2.26 Å, 1 Sn at 2.28 Å
O ×1 at 0.0045 0.2479 0.5003; neighbours 6 Mg at 2.07–2.17 Å
O ×1 at 0.0057 0.7518 0.5002; neighbours 6 Mg at 2.08–2.17 Å
Volume 313.0 Å³ per formula unit, formation energy -8610 kJ/mol

Mg14FeSnO16
Space group Cm (No. 8), 64 atoms in the conventional cell
Cell: a = 12.003 Å, b = 12.003 Å, c = 4.339 Å, β = 90.08 °
Mg ×4 at 0.2498 0.2502 0.0021; neighbours 6 O at 1.96–2.19 Å
Mg ×4 at 0.3752 0.3753 0.5053; neighbours 6 O at 2.12–2.17 Å
Mg ×4 at 0.1248 0.1248 0.5055; neighbours 6 O at 2.12–2.17 Å
Mg ×4 at 0.1286 0.6285 0.4944; neighbours 6 O at 2.06–2.24 Å
Mg ×4 at 0.8715 0.3713 0.4952; neighbours 6 O at 2.06–2.25 Å
Mg ×2 at 0.2540 0.5000 0.0042; neighbours 6 O at 2.09–2.18 Å
Mg ×4 at 0.9999 0.2460 0.0045; neighbours 6 O at 2.09–2.18 Å
Mg ×2 at 0.7460 0.5000 0.0050; neighbours 6 O at 2.09–2.18 Å
Fe ×2 at 1.0000 0.0000 0.0052; neighbours 6 O at 2.13–2.17 Å
Sn ×2 at 0.9995 0.5000 0.9537; neighbours 6 O at 1.96–2.38 Å
O ×4 at 0.3746 0.6254 0.0052; neighbours 5 Mg at 2.09–2.17 Å, 1 Fe at 2.13 Å
O ×4 at 0.1341 0.3660 0.0099; neighbours 5 Mg at 1.97–2.24 Å, 1 Sn at 2.29 Å
O ×4 at 0.1254 0.8746 0.0055; neighbours 5 Mg at 2.09–2.17 Å, 1 Fe at 2.13 Å
O ×4 at 0.8655 0.6346 0.0134; neighbours 5 Mg at 1.96–2.25 Å, 1 Sn at 2.29 Å
O ×2 at 0.2502 0.5000 0.5058; neighbours 6 Mg at 2.12–2.18 Å
O ×4 at 1.0000 0.2499 0.5061; neighbours 6 Mg at 2.12–2.18 Å
O ×2 at 0.7501 0.5000 0.5066; neighbours 6 Mg at 2.12–2.18 Å
O ×2 at 0.5001 0.5000 0.5052; neighbours 4 Mg at 2.12 Å, 2 Fe at 2.17 Å
O ×4 at 0.2499 0.2501 0.5071; neighbours 6 Mg at 2.06–2.19 Å
O ×2 at 0.0014 0.5000 0.4056; neighbours 2 Sn at 1.96–2.38 Å, 4 Mg at 2.20–2.23 Å
Volume 312.5 Å³ per formula unit, formation energy -8603 kJ/mol

Sr3MgFe2O6
Space group Pmm2 (No. 25), 12 atoms in the conventional cell
Cell: a = 3.682 Å, b = 3.980 Å, c = 11.508 Å
Sr ×1 at 0.5000 0.5000 0.4195; neighbours 7 O at 2.34–2.86 Å
Sr ×1 at 0.0000 0.0000 0.6468; neighbours 9 O at 2.58–2.95 Å
Sr ×1 at 0.0000 0.0000 0.9568; neighbours 6 O at 2.43–2.88 Å
Mg ×1 at 0.0000 0.0000 0.2490; neighbours 5 O at 1.99–2.17 Å
Fe ×1 at 0.5000 0.5000 0.7934; neighbours 5 O at 1.90–2.00 Å
Fe ×1 at 0.5000 0.5000 0.1456; neighbours 4 O at 1.99–2.08 Å
O ×1 at 0.5000 0.5000 0.6232; neighbours 1 Fe at 1.96 Å, 5 Sr at 2.34–2.72 Å
O ×1 at 0.0000 0.0000 0.4223; neighbours 1 Mg at 1.99 Å, 5 Sr at 2.58–2.71 Å
O ×1 at 0.5000 0.0000 0.8108; neighbours 2 Fe at 2.00 Å, 4 Sr at 2.49–2.64 Å
O ×1 at 0.0000 0.5000 0.8356; neighbours 2 Fe at 1.90 Å, 4 Sr at 2.43–2.95 Å
O ×1 at 0.5000 0.0000 0.1491; neighbours 2 Fe at 1.99 Å, 2 Mg at 2.17 Å, 2 Sr at 2.88 Å
O ×1 at 0.0000 0.5000 0.2290; neighbours 2 Mg at 2.00 Å, 2 Fe at 2.08 Å, 2 Sr at 2.86 Å
Volume 168.7 Å³ per formula unit, formation energy -2800 kJ/mol